# Crystal structures (calculated, ±5 kJ/mol per atom)

CuB2C8N8
Space group C2/m (No. 12), 38 atoms in the conventional cell
Cell: a = 13.194 Å, b = 7.298 Å, c = 5.954 Å, β = 93.18 °
Cu ×2 at 0.5000 0.5000 0.0000; neighbours 6 N at 1.99–2.35 Å
B ×4 at 0.8331 0.5000 0.6401; neighbours 4 C at 1.58 Å
C ×8 at 0.8891 0.6768 0.7421; neighbours 1 N at 1.15 Å, 1 B at 1.59 Å
C ×4 at 0.7810 0.0000 0.2896; neighbours 1 N at 1.15 Å, 1 B at 1.58 Å
C ×4 at 0.8369 0.5000 0.3750; neighbours 1 N at 1.16 Å, 1 B at 1.58 Å
N ×4 at 0.8389 0.5000 0.1809; neighbours 1 C at 1.16 Å
N ×4 at 0.8640 0.0000 0.2381; neighbours 1 C at 1.15 Å, 1 Cu at 2.35 Å
N ×8 at 0.9295 0.1961 0.8181; neighbours 1 C at 1.15 Å, 1 Cu at 1.99 Å
Volume 286.2 Å³ per formula unit, formation energy 519 kJ/mol

MgHo2Sb4O12
Space group P1 (No. 1), 19 atoms in the conventional cell
Cell: a = 5.870 Å, b = 5.918 Å, c = 7.973 Å, α = 83.02 °, β = 88.79 °, γ = 83.20 °
Ho ×1 at 0.9145 0.9967 0.7176; neighbours 7 O at 2.16–2.38 Å
Ho ×1 at 0.6095 0.4129 0.2655; neighbours 6 O at 2.23–2.47 Å
Mg ×1 at 0.0058 0.8770 0.1413; neighbours 5 O at 1.92–2.31 Å
Sb ×1 at 0.4640 0.9371 0.9762; neighbours 5 O at 1.86–2.02 Å
Sb ×1 at 0.4764 0.9160 0.5124; neighbours 3 O at 2.00–2.05 Å
Sb ×1 at 0.0227 0.5048 0.5150; neighbours 6 O at 1.92–2.09 Å
Sb ×1 at 0.0931 0.4201 0.9871; neighbours 3 O at 1.94–2.09 Å
O ×1 at 0.3907 0.7513 0.1848; neighbours 1 Sb at 1.95 Å, 1 Ho at 2.28 Å, 1 Mg at 2.31 Å
O ×1 at 0.1635 0.9117 0.9180; neighbours 1 Sb at 1.86 Å, 1 Mg at 1.99 Å, 1 Ho at 2.16 Å
O ×1 at 0.1898 0.7736 0.5807; neighbours 2 Sb at 2.01–2.09 Å, 1 Ho at 2.31 Å
O ×1 at 0.7699 0.8060 0.9712; neighbours 1 Sb at 1.87 Å, 1 Mg at 2.07 Å, 1 Ho at 2.38 Å
O ×1 at 0.7536 0.7006 0.6116; neighbours 2 Sb at 2.04 Å, 1 Ho at 2.34 Å
O ×1 at 0.8930 0.6444 0.2997; neighbours 1 Mg at 1.92 Å, 1 Sb at 1.94 Å, 1 Ho at 2.32 Å
O ×1 at 0.0522 0.3398 0.7543; neighbours 2 Sb at 2.00–2.04 Å, 1 Ho at 2.32 Å
O ×1 at 0.3082 0.3618 0.4344; neighbours 1 Sb at 1.92 Å, 1 Ho at 2.23 Å
O ×1 at 0.4113 0.2370 0.0526; neighbours 2 Sb at 1.93–2.09 Å, 1 Ho at 2.47 Å
O ×1 at 0.8952 0.2154 0.1102; neighbours 1 Sb at 1.94 Å, 1 Mg at 2.02 Å, 1 Ho at 2.35 Å
O ×1 at 0.8378 0.2530 0.4874; neighbours 1 Sb at 1.98 Å, 2 Ho at 2.25–2.28 Å
O ×1 at 0.5154 0.0443 0.7301; neighbours 2 Sb at 2.00 Å, 1 Ho at 2.33 Å
Volume 273.0 Å³ per formula unit, formation energy -4087 kJ/mol

Mg2Nb2TeO8
Space group P1 (No. 1), 26 atoms in the conventional cell
Cell: a = 5.170 Å, b = 5.931 Å, c = 11.126 Å, α = 98.07 °, β = 95.30 °, γ = 90.02 °
Mg ×1 at 0.7557 0.3957 0.5284; neighbours 6 O at 1.99–2.28 Å
Mg ×1 at 0.7373 0.8819 0.4604; neighbours 6 O at 1.96–2.46 Å
Mg ×1 at 0.2210 0.5788 0.4396; neighbours 5 O at 1.94–2.58 Å
Mg ×1 at 0.2576 0.1191 0.5377; neighbours 6 O at 1.99–2.39 Å
Nb ×1 at 0.6972 0.3452 0.2585; neighbours 6 O at 1.77–2.46 Å
Nb ×1 at 0.7789 0.9804 0.7365; neighbours 6 O at 1.87–2.26 Å
Nb ×1 at 0.2817 0.6647 0.7185; neighbours 6 O at 1.91–2.09 Å
Nb ×1 at 0.2082 0.0213 0.2739; neighbours 6 O at 1.86–2.27 Å
Te ×1 at 0.9503 0.7472 0.0141; neighbours 2 O at 2.03–2.31 Å
Te ×1 at 0.2320 0.3543 0.9687; neighbours 2 O at 1.92–1.99 Å
O ×1 at 0.0078 0.2457 0.1851; neighbours 2 Nb at 1.92–2.00 Å
O ×1 at 0.4805 0.9385 0.8136; neighbours 2 Nb at 1.87–2.03 Å
O ×1 at 0.9710 0.7265 0.8060; neighbours 2 Nb at 1.96–2.01 Å, 1 Te at 2.31 Å
O ×1 at 0.5077 0.0513 0.1953; neighbours 2 Nb at 1.87–2.01 Å
O ×1 at 0.5267 0.4980 0.1513; neighbours 1 Nb at 1.77 Å
O ×1 at 0.9540 0.2113 0.8463; neighbours 1 Nb at 1.87 Å, 1 Te at 1.99 Å
O ×1 at 0.3910 0.4684 0.8392; neighbours 1 Te at 1.92 Å, 1 Nb at 1.94 Å
O ×1 at 0.0358 0.7567 0.1966; neighbours 1 Nb at 1.86 Å, 1 Te at 2.03 Å
O ×1 at 0.4320 0.3165 0.3902; neighbours 3 Mg at 1.95–2.39 Å, 2 Nb at 2.12–2.27 Å
O ×1 at 0.0720 0.8902 0.6194; neighbours 2 Mg at 2.02–2.35 Å, 2 Nb at 2.09–2.11 Å
O ×1 at 0.3629 0.8659 0.4076; neighbours 3 Mg at 1.94–2.05 Å, 1 Nb at 1.97 Å
O ×1 at 0.1373 0.4313 0.5954; neighbours 1 Nb at 1.91 Å, 3 Mg at 1.99–2.13 Å
O ×1 at 0.6368 0.1349 0.6056; neighbours 1 Nb at 1.92 Å, 3 Mg at 1.99–2.15 Å
O ×1 at 0.8462 0.5762 0.3947; neighbours 3 Mg at 1.96–2.04 Å, 1 Nb at 1.99 Å
O ×1 at 0.9405 0.1210 0.3997; neighbours 3 Mg at 1.99–2.28 Å, 2 Nb at 2.09–2.46 Å
O ×1 at 0.5781 0.6790 0.6177; neighbours 2 Nb at 1.99–2.26 Å, 3 Mg at 2.09–2.58 Å
Volume 168.2 Å³ per formula unit, formation energy -3194 kJ/mol

MgY2Tl
Space group P4/mmm (No. 123), 4 atoms in the conventional cell
Cell: a = 5.145 Å, c = 3.952 Å
Y ×2 at 0.0000 0.5000 0.5000; neighbours 4 Mg at 3.24 Å, 4 Tl at 3.24 Å, 6 Y at 3.64–3.95 Å
Mg ×1 at 0.5000 0.5000 0.0000; neighbours 8 Y at 3.24 Å
Tl ×1 at 0.0000 0.0000 0.0000; neighbours 8 Y at 3.24 Å
Volume 104.6 Å³ per formula unit, formation energy -143 kJ/mol

Rb3P
Space group Fm-3m (No. 225), 16 atoms in the conventional cell
Cell: a = 8.211 Å
Rb ×8 at 0.2500 0.7500 0.7500; neighbours 4 P at 3.56 Å, 10 Rb at 3.56–4.11 Å
Rb ×4 at 0.0000 0.0000 0.0000; neighbours 8 Rb at 3.56 Å
P ×4 at 0.5000 0.0000 0.0000; neighbours 8 Rb at 3.56 Å
Volume 138.4 Å³ per formula unit, formation energy -79 kJ/mol

NdPt2
Space group Fd-3m (No. 227), 24 atoms in the conventional cell, origin choice 2
Cell: a = 7.675 Å
Nd ×8 at 0.1250 0.6250 0.1250; neighbours 12 Pt at 3.18 Å, 4 Nd at 3.32 Å
Pt ×16 at 0.7500 0.5000 0.2500; neighbours 6 Pt at 2.71 Å, 6 Nd at 3.18 Å
Volume 56.5 Å³ per formula unit, formation energy -316 kJ/mol